Relaxed crystal structures (calculated, ±5 kJ/mol per atom)

### HoEr3
Space group P6_3/mmc (No. 194), 8 atoms in the conventional cell
Cell: a = 7.050 Å, c = 5.590 Å
Ho ×2 at 0.3333 0.6667 0.7500; neighbours 12 Er at 3.46–3.53 Å
Er ×6 at 0.1666 0.3331 0.2500; neighbours 8 Er at 3.46–3.53 Å, 4 Ho at 3.46–3.53 Å
Volume 120.3 Å³ per formula unit, formation energy 0 kJ/mol
Same arrangement of atoms: BaYb3, LiTm3, VPd3, MoRe3

### NiAu2Zn
Space group I-4m2 (No. 119), 8 atoms in the conventional cell
Cell: a = 3.847 Å, c = 7.832 Å
Zn ×2 at 0.5000 0.5000 0.0000; neighbours 8 Au at 2.72–2.74 Å, 4 Ni at 2.74 Å
Ni ×2 at 0.0000 0.5000 0.2500; neighbours 8 Au at 2.72–2.74 Å, 4 Zn at 2.74 Å
Au ×2 at 0.5000 0.0000 0.2500; neighbours 4 Ni at 2.72 Å, 4 Zn at 2.74 Å, 4 Au at 2.74 Å
Au ×2 at 0.0000 0.0000 0.0000; neighbours 4 Zn at 2.72 Å, 4 Ni at 2.74 Å, 4 Au at 2.74 Å
Volume 58.0 Å³ per formula unit, formation energy −61 kJ/mol
Same arrangement of atoms: CrIr2Ga, Li2ZnSb, LiMgPt2, LiCuGa2

### Bi2O3
Space group Pa-3 (No. 205), 80 atoms in the conventional cell
Cell: a = 11.264 Å
Bi ×8 at 0.2438 0.7562 0.2562; neighbours 6 O at 2.12–2.83 Å
Bi ×24 at 0.2414 0.4879 0.9920; neighbours 5 O at 2.07–2.68 Å
O ×24 at 0.3705 0.1207 0.0787; neighbours 4 Bi at 2.07–2.83 Å
O ×24 at 0.8152 0.6049 0.6391; neighbours 3 Bi at 2.12–2.60 Å
Volume 89.3 Å³ per formula unit, formation energy −556 kJ/mol

### Na6MnTe4
Space group P6_3mc (No. 186), 22 atoms in the conventional cell
Cell: a = 10.005 Å, c = 7.640 Å
Na ×6 at 0.8503 0.7007 0.0429; neighbours 4 Te at 3.03–3.22 Å, 4 Na at 3.53–3.82 Å, 1 Mn at 3.89 Å
Na ×6 at 0.4719 0.9438 0.8723; neighbours 5 Te at 3.13–3.54 Å, 2 Mn at 3.50–3.75 Å, 6 Na at 3.53–3.94 Å
Mn ×2 at 0.6667 0.3333 0.7498; neighbours 4 Te at 2.73–2.75 Å, 9 Na at 3.50–3.89 Å
Te ×2 at 0.6667 0.3333 0.1094; neighbours 1 Mn at 2.75 Å, 6 Na at 3.13–3.22 Å
Te ×6 at 0.8164 0.6329 0.6407; neighbours 1 Mn at 2.73 Å, 7 Na at 3.03–3.54 Å
Volume 331.1 Å³ per formula unit, formation energy −1094 kJ/mol

### LiCuTeO4
Space group P4_322 (No. 95), 28 atoms in the conventional cell
Cell: a = 6.115 Å, c = 8.468 Å
Li ×4 at 0.0000 0.2158 0.0000; neighbours 6 O at 1.96–2.38 Å
Cu ×4 at 0.2241 0.2241 0.6250; neighbours 4 O at 1.98–2.18 Å
Te ×4 at 0.2398 0.5000 0.2500; neighbours 6 O at 1.85–2.03 Å
O ×8 at 0.0435 0.2697 0.2475; neighbours 1 Te at 1.85 Å, 2 Li at 1.96–2.14 Å, 1 Cu at 1.98 Å
O ×8 at 0.2791 0.4858 0.0200; neighbours 2 Te at 1.96–2.03 Å, 1 Cu at 2.18 Å, 1 Li at 2.38 Å
Volume 79.2 Å³ per formula unit, formation energy −864 kJ/mol
Same arrangement of atoms: LiFeSbO4, LiFeSnO4

### Li3Mn3TeO8
Space group C2/c (No. 15), 60 atoms in the conventional cell
Cell: a = 10.640 Å, b = 6.248 Å, c = 10.204 Å, β = 108.72 °
Li ×8 at 0.7614 0.0198 0.2610; neighbours 5 O at 2.05–2.21 Å
Li ×4 at 0.5000 0.7480 0.2500; neighbours 6 O at 2.15–2.19 Å
Mn ×4 at 0.5000 0.5000 0.0000; neighbours 6 O at 1.89–2.30 Å
Mn ×4 at 0.5000 0.0000 0.5000; neighbours 6 O at 2.16–2.22 Å
Mn ×4 at 0.2500 0.7500 0.5000; neighbours 6 O at 2.13–2.23 Å
Te ×4 at 0.7500 0.7500 0.5000; neighbours 6 O at 1.91–1.94 Å
O ×8 at 0.6068 0.7211 0.1044; neighbours 3 Mn at 1.89–2.16 Å, 2 Li at 2.05–2.15 Å
O ×8 at 0.8680 0.9684 0.6075; neighbours 1 Te at 1.94 Å, 2 Mn at 2.05–2.23 Å, 2 Li at 2.15–2.21 Å
O ×8 at 0.8579 0.4688 0.1128; neighbours 1 Te at 1.91 Å, 2 Li at 2.10–2.19 Å, 2 Mn at 2.18–2.21 Å
O ×8 at 0.6450 0.7592 0.6207; neighbours 1 Te at 1.91 Å, 2 Li at 2.09–2.17 Å, 2 Mn at 2.22–2.30 Å
Volume 160.6 Å³ per formula unit, formation energy −2831 kJ/mol

---

Relaxed crystal structures (±0.7 kcal/mol per atom)

### Tl2Sr2O5
Space group P2_1/c (No. 14), 36 atoms in the conventional cell
Cell: a = 5.977 Å, b = 13.837 Å, c = 6.954 Å, β = 106.44 °
Sr ×4 at 0.5500 0.1134 0.1376; neighbours 6 O at 2.37–2.55 Å
Sr ×4 at 0.9324 0.7622 0.2402; neighbours 7 O at 2.46–2.82 Å
Tl ×4 at 0.5494 0.3942 0.1401; neighbours 6 O at 2.04–2.51 Å
Tl ×2 at 0.0000 0.0000 0.0000; neighbours 6 O at 2.10–2.47 Å
Tl ×2 at 0.0000 0.5000 0.0000; neighbours 6 O at 2.11–2.45 Å
O ×4 at 0.1601 0.6377 0.0347; neighbours 2 Tl at 2.11–2.42 Å, 3 Sr at 2.46–2.82 Å
O ×4 at 0.3684 0.2672 0.0784; neighbours 1 Tl at 2.04 Å, 3 Sr at 2.37–2.47 Å
O ×4 at 0.7323 0.9456 0.1850; neighbours 3 Tl at 2.44 Å, 3 Sr at 2.53–2.79 Å
O ×4 at 0.1472 0.8610 0.0396; neighbours 2 Tl at 2.10–2.49 Å, 3 Sr at 2.49–2.72 Å
O ×4 at 0.7088 0.5345 0.1771; neighbours 4 Tl at 2.15–2.51 Å, 1 Sr at 2.52 Å
Volume 137.9 Å³ per formula unit, formation energy -394 kcal/mol

### BaHo2O4
Space group Pnma (No. 62), 28 atoms in the conventional cell
Cell: a = 10.355 Å, b = 3.435 Å, c = 12.056 Å
Ba ×4 at 0.2468 0.2500 0.8508; neighbours 8 O at 2.70–2.92 Å
Ho ×4 at 0.9220 0.7500 0.8913; neighbours 6 O at 2.25–2.33 Å
Ho ×4 at 0.5736 0.2500 0.8891; neighbours 6 O at 2.24–2.32 Å
O ×4 at 0.9294 0.7500 0.5744; neighbours 3 Ho at 2.24–2.32 Å, 2 Ba at 2.71 Å
O ×4 at 0.0182 0.7500 0.2171; neighbours 3 Ho at 2.25–2.28 Å, 2 Ba at 2.86–2.92 Å
O ×4 at 0.6158 0.7500 0.5179; neighbours 3 Ho at 2.29–2.33 Å, 2 Ba at 2.70 Å
O ×4 at 0.7904 0.2500 0.3408; neighbours 3 Ho at 2.28 Å, 2 Ba at 2.90 Å
Volume 107.2 Å³ per formula unit, formation energy -590 kcal/mol

### Li3Fe2P3O12
Space group P2_1/c (No. 14), 80 atoms in the conventional cell
Cell: a = 8.346 Å, b = 8.612 Å, c = 14.431 Å, β = 124.80 °
Li ×4 at 0.2788 0.9897 0.3452; neighbours 4 O at 1.93–2.00 Å
Li ×4 at 0.3914 0.5865 0.3104; neighbours 4 O at 1.91–2.00 Å
Li ×4 at 0.0024 0.2817 0.8220; neighbours 4 O at 1.96–2.05 Å
Fe ×4 at 0.3475 0.5246 0.1045; neighbours 6 O at 1.96–2.10 Å
Fe ×4 at 0.1368 0.9637 0.8931; neighbours 6 O at 1.87–2.06 Å
P ×4 at 0.2636 0.6199 0.6518; neighbours 4 O at 1.51–1.56 Å
P ×4 at 0.9649 0.8888 0.3516; neighbours 4 O at 1.51–1.55 Å
P ×4 at 0.5493 0.7505 0.0093; neighbours 4 O at 1.53 Å
O ×4 at 0.2474 0.3215 0.4363; neighbours 1 P at 1.53 Å, 1 Li at 1.96 Å, 1 Fe at 2.00 Å
O ×4 at 0.8774 0.4933 0.7531; neighbours 1 P at 1.55 Å, 2 Li at 2.00–2.05 Å, 1 Fe at 2.06 Å
O ×4 at 0.2912 0.7029 0.1699; neighbours 1 P at 1.54 Å, 1 Li at 1.97 Å, 1 Fe at 1.99 Å
O ×4 at 0.5107 0.8626 0.4159; neighbours 1 P at 1.54 Å, 1 Li at 1.93 Å, 1 Fe at 1.96 Å
O ×4 at 0.8743 0.0782 0.8117; neighbours 1 P at 1.56 Å, 2 Li at 1.95–2.01 Å, 1 Fe at 2.05 Å
O ×4 at 0.4567 0.1673 0.3993; neighbours 1 P at 1.53 Å, 1 Li at 1.96 Å, 1 Fe at 2.07 Å
O ×4 at 0.1562 0.3875 0.1007; neighbours 1 P at 1.51 Å, 1 Fe at 1.96 Å
O ×4 at 0.6084 0.3739 0.5552; neighbours 1 P at 1.53 Å, 1 Fe at 1.97 Å, 1 Li at 1.97 Å
O ×4 at 0.8361 0.0851 0.9721; neighbours 1 P at 1.51 Å, 1 Fe at 1.87 Å
O ×4 at 0.0177 0.2297 0.1894; neighbours 1 P at 1.53 Å, 1 Li at 1.99 Å, 1 Fe at 2.03 Å
O ×4 at 0.5470 0.0280 0.7758; neighbours 1 P at 1.53 Å, 1 Li at 1.91 Å, 1 Fe at 2.10 Å
O ×4 at 0.8259 0.4503 0.0618; neighbours 1 P at 1.55 Å, 1 Fe at 1.98 Å, 1 Li at 2.00 Å
Volume 212.9 Å³ per formula unit, formation energy -1115 kcal/mol

### Na2BeSiO4
Space group Pca2_1 (No. 29), 64 atoms in the conventional cell
Cell: a = 9.842 Å, b = 4.910 Å, c = 13.943 Å
Na ×4 at 0.0087 0.5091 0.9590; neighbours 6 O at 2.27–2.96 Å
Na ×4 at 0.7800 0.4800 0.7842; neighbours 7 O at 2.28–2.99 Å
Na ×4 at 0.4900 0.0037 0.0729; neighbours 6 O at 2.23–2.73 Å
Na ×4 at 0.7672 0.9763 0.6623; neighbours 7 O at 2.24–3.00 Å
Be ×4 at 0.7635 0.4879 0.5735; neighbours 4 O at 1.57–1.76 Å
Be ×4 at 0.0137 0.5440 0.6834; neighbours 4 O at 1.56–1.79 Å
Si ×4 at 0.4878 0.0243 0.3089; neighbours 4 O at 1.59–1.68 Å
Si ×4 at 0.2639 0.0107 0.9400; neighbours 4 O at 1.59–1.67 Å
O ×4 at 0.4866 0.7945 0.7160; neighbours 1 Si at 1.59 Å, 1 Be at 1.74 Å, 4 Na at 2.24–3.00 Å
O ×4 at 0.3148 0.7827 0.4991; neighbours 1 Si at 1.59 Å, 1 Be at 1.76 Å, 3 Na at 2.27–2.61 Å
O ×4 at 0.3402 0.6241 0.1494; neighbours 2 Be at 1.56 Å, 3 Na at 2.24–2.60 Å
O ×4 at 0.3966 0.3743 0.6120; neighbours 2 Be at 1.57 Å, 4 Na at 2.23–2.76 Å
O ×4 at 0.9034 0.1315 0.8935; neighbours 2 Si at 1.67 Å, 3 Na at 2.31–2.73 Å
O ×4 at 0.5092 0.7045 0.2974; neighbours 1 Si at 1.59 Å, 1 Be at 1.79 Å, 3 Na at 2.36–2.99 Å
O ×4 at 0.3324 0.1066 0.3480; neighbours 2 Si at 1.66 Å, 3 Na at 2.48–2.96 Å
O ×4 at 0.8142 0.7324 0.0004; neighbours 1 Si at 1.59 Å, 1 Be at 1.75 Å, 3 Na at 2.28–2.68 Å
Volume 84.2 Å³ per formula unit, formation energy -499 kcal/mol